Relaxed crystal structures (computed, machine-learned potential, ±5 kJ/mol per atom)

### LiMn2O4
Space group P2/m (No. 10), 7 atoms in the conventional cell
Cell: a = 4.675 Å, b = 2.881 Å, c = 4.710 Å, β = 102.35 °
Li ×1 at 0.5000 0.0000 0.5000
Mn ×1 at 0.5000 0.5000 0.0000
Mn ×1 at 0.0000 0.5000 0.5000
O ×2 at 0.2202 0.0000 0.7371
O ×2 at 0.7217 0.5000 0.7245
Volume 62.0 Å³ per formula unit, formation energy -1196 kJ/mol

### TiNi
Space group P31m (No. 157), 18 atoms in the conventional cell
Cell: a = 7.276 Å, c = 5.323 Å
Ti ×2 at 0.6667 0.3333 0.0185
Ti ×1 at 0.0000 0.0000 0.9374
Ti ×3 at 0.0000 0.6780 0.6365
Ti ×3 at 0.3409 0.0000 0.3314
Ni ×2 at 0.6667 0.3333 0.5560
Ni ×1 at 0.0000 0.0000 0.3931
Ni ×3 at 0.0000 0.6866 0.1174
Ni ×3 at 0.3576 0.0000 0.8407
Volume 27.1 Å³ per formula unit, formation energy -67 kJ/mol

### CsCeSiSe4
Space group P2_12_12_1 (No. 19), 28 atoms in the conventional cell
Cell: a = 6.691 Å, b = 7.019 Å, c = 18.189 Å
Cs ×4 at 0.4907 0.4914 0.9679
Ce ×4 at 0.7073 0.9825 0.2733
Si ×4 at 0.2878 0.9837 0.8379
Se ×4 at 0.5535 0.9858 0.9125
Se ×4 at 0.0674 0.7449 0.8602
Se ×4 at 0.3769 0.9402 0.7188
Se ×4 at 0.3964 0.7474 0.3532
Volume 213.6 Å³ per formula unit, formation energy -1016 kJ/mol

### TlHg5Br11
Space group C2/m (No. 12), 34 atoms in the conventional cell
Cell: a = 12.026 Å, b = 14.764 Å, c = 6.683 Å, β = 118.12 °
Tl ×2 at 0.5000 0.5000 0.0000
Hg ×8 at 0.3148 0.6669 0.3145
Hg ×2 at 0.0000 0.5000 0.0000
Br ×4 at 0.8528 0.5000 0.5968
Br ×8 at 0.0761 0.7807 0.2923
Br ×2 at 0.5000 0.5000 0.5000
Br ×8 at 0.7949 0.3771 0.0831
Volume 523.3 Å³ per formula unit, formation energy -981 kJ/mol

### AuNb4P2S20
Space group C2 (No. 5), 108 atoms in the conventional cell
Cell: a = 24.477 Å, b = 7.526 Å, c = 12.954 Å, β = 92.74 °
Nb ×4 at 0.1409 0.5606 0.7537
Nb ×4 at 0.3586 0.9419 0.7419
Nb ×4 at 0.3597 0.9314 0.0268
Nb ×4 at 0.1406 0.5663 0.4690
P ×4 at 0.3972 0.6003 0.8856
P ×4 at 0.1023 0.8993 0.6118
Au ×4 at 0.4999 0.4996 0.7499
S ×4 at 0.1576 0.6637 0.1137
S ×4 at 0.3425 0.8364 0.3875
S ×4 at 0.4308 0.8541 0.8914
S ×4 at 0.0690 0.6452 0.6078
S ×4 at 0.3534 0.5934 0.0147
S ×4 at 0.1461 0.9067 0.4837
S ×4 at 0.0464 0.9055 0.1093
S ×4 at 0.4540 0.5946 0.3911
S ×4 at 0.3490 0.6044 0.7540
S ×4 at 0.1501 0.8958 0.7447
S ×4 at 0.0697 0.6245 0.8868
S ×4 at 0.4309 0.8738 0.6153
S ×4 at 0.2894 0.8622 0.1527
S ×4 at 0.2121 0.6383 0.3466
S ×4 at 0.2115 0.6207 0.8915
S ×4 at 0.2865 0.8814 0.6073
S ×4 at 0.2876 0.9563 0.8804
S ×4 at 0.2122 0.5442 0.6203
S ×4 at 0.0694 0.3711 0.8274
S ×4 at 0.4317 0.1283 0.6712
Volume 595.9 Å³ per formula unit, formation energy -1684 kJ/mol

### Li2MnTi3O8
Space group P4_332 (No. 212), 56 atoms in the conventional cell
Cell: a = 8.433 Å
Li ×8 at 0.5002 0.5002 0.5002
Ti ×12 at 0.6224 0.6276 0.1250
Mn ×4 at 0.6250 0.3750 0.8750
O ×24 at 0.5982 0.6301 0.8924
O ×8 at 0.6147 0.1147 0.3853
Volume 149.9 Å³ per formula unit, formation energy -3967 kJ/mol